BaZrSe3 polymorphs (computed, from a machine-learned potential, ±3 kJ/mol)

a) P1, 141.5 Å³ per formula unit, relative energy 51.3 kJ/mol; a = 5.193 Å, b = 5.216 Å, c = 5.223 Å, α = 89.8 °, β = 90.0 °, γ = 90.0 °
   Ba (0.987, 0.996, 0.991): 12 Se at 3.52–3.88 Å
   Zr (0.484, 0.482, 0.477): 6 Se at 2.52–2.71 Å
   Se (0.491, 0.997, 0.510): 2 Zr at 2.53–2.69 Å, 4 Ba at 3.60–3.77 Å
   Se (0.987, 0.517, 0.518): 2 Zr at 2.59–2.63 Å, 4 Ba at 3.52–3.88 Å
   Se (0.490, 0.509, 0.994): 2 Zr at 2.52–2.71 Å, 4 Ba at 3.62–3.74 Å
b) P6_3/mmc, 139.0 Å³ per formula unit, relative energy 37.4 kJ/mol; a = 7.110 Å, c = 6.351 Å
   Ba (0.667, 0.333, 0.250): 12 Se at 3.56–3.73 Å
   Zr (0.000, 0.000, 0.000): 6 Se at 2.67 Å
   Se (0.826, 0.652, 0.750): 2 Zr at 2.67 Å, 4 Ba at 3.56–3.73 Å
c) Pnma, 134.1 Å³ per formula unit, relative energy 0.0 kJ/mol; a = 8.985 Å, b = 4.013 Å, c = 14.879 Å
   Ba (0.068, 0.250, 0.173): 9 Se at 3.27–3.77 Å
   Zr (0.164, 0.750, 0.439): 6 Se at 2.56–2.77 Å
   Se (0.333, 0.250, 0.505): 2 Zr at 2.70 Å, 3 Ba at 3.33–3.39 Å
   Se (0.028, 0.750, 0.606): 3 Zr at 2.73–2.77 Å, 2 Ba at 3.39–3.77 Å
   Se (0.288, 0.750, 0.285): 1 Zr at 2.56 Å, 4 Ba at 3.27 Å

---

Solid-state reactions, energies at 0 K

ZrSe2 + La2Se3 → La2ZrSe5   −41 ± 20 kJ/mol
ZrF4 + ZnF2 → ZnZrF6   13 ± 6 kJ/mol
2 Zn3N2 + Sr3N2 → 3 SrZn2N2   −285 ± 50 kJ/mol
RbBr + CdBr2 → RbCdBr3   −16 ± 4 kJ/mol
2 Ta2O5 + 5 SrO → Sr5Ta4O15   −682 ± 40 kJ/mol
5 Cr2S3 + Cs2S → 2 CsCr5S8   −251 ± 60 kJ/mol

---

Zr–Se compounds (±0.7 kcal/mol per atom of the compound)

compound: Zr2Se, ZrSe, Zr2Se3, ZrSe2, ZrSe3
Se per Zr: 0.50, 1.00, 1.50, 2.00, 3.00
formation energy per Zr (kcal/mol): -38, -74, -91, -105, -114
formation energy per Se (kcal/mol): -76, -74, -60, -53, -38

Zr2Se + Se -> 2 ZrSe: -71 ± 4 kcal/mol, or -71 per Se
Zr2Se3 + Se -> 2 ZrSe2: -29 ± 5 kcal/mol, or -29 per Se